Cu2ZnGTe4, G = Si, Ge and Sn, space group I-42m (No. 121) (calculated, ±0.03 eV per atom)

compound    a (Å)  c (Å)   G–Te distance (Å)  formation energy (eV per formula unit)
Cu2ZnSiTe4  5.939  11.885  2.53               -2.21
Cu2ZnGeTe4  5.984  11.954  2.60               -2.14
Cu2ZnSnTe4  6.075  12.178  2.76               -2.54